Relaxed crystal structures (computed, from a machine-learned potential, ±0.05 eV/atom)

### Cu2PbSe2Cl2O6
Space group C2/c (No. 15), 52 atoms in the conventional cell
Cell: a = 12.970 Å, b = 9.506 Å, c = 6.883 Å, β = 90.35 °
Cu ×4 at 0.0000 0.8895 0.7500
Cu ×4 at 0.2500 0.2500 0.0000
Pb ×4 at 0.0000 0.6590 0.2500
Se ×8 at 0.6683 0.3987 0.0865
Cl ×8 at 0.1252 0.3985 0.1185
O ×8 at 0.0477 0.8484 0.0088
O ×8 at 0.8396 0.7892 0.2162
O ×8 at 0.6435 0.5600 0.1758
Volume 212.2 Å³ per formula unit, formation energy -0.989 eV/atom

---

### Li2N
Space group Fm-3m (No. 225), 12 atoms in the conventional cell
Cell: a = 4.823 Å
Li ×8 at 0.2500 0.7500 0.2500
N ×4 at 0.0000 0.5000 0.5000
Volume 28.0 Å³ per formula unit, formation energy -0.045 eV/atom

---

### Nd3Fe5O12
Space group Ia-3d (No. 230), 160 atoms in the conventional cell
Cell: a = 12.544 Å
Nd ×24 at 0.5000 0.2500 0.8750
Fe ×16 at 0.2500 0.7500 0.2500
Fe ×24 at 0.5000 0.2500 0.1250
O ×96 at 0.6005 0.3042 0.7212
Volume 246.7 Å³ per formula unit, formation energy -2.547 eV/atom

---

### CaTi2F10
Space group C2 (No. 5), 26 atoms in the conventional cell
Cell: a = 8.970 Å, b = 6.533 Å, c = 7.684 Å, β = 116.85 °
Ca ×2 at 0.5000 0.0389 0.5000
Ti ×4 at 0.4885 0.5017 0.2414
F ×4 at 0.2230 0.0304 0.3627
F ×4 at 0.2703 0.4815 0.1172
F ×2 at 0.0000 0.9416 0.5000
F ×2 at 0.0000 0.0435 0.0000
F ×4 at 0.9841 0.7227 0.7506
F ×4 at 0.0204 0.2721 0.6987
Volume 200.9 Å³ per formula unit, formation energy -3.650 eV/atom

---

### BI3
Space group P6_3/m (No. 176), 8 atoms in the conventional cell
Cell: a = 6.948 Å, c = 7.194 Å
B ×2 at 0.3333 0.6667 0.2500
I ×6 at 0.0372 0.3545 0.2500
Volume 150.4 Å³ per formula unit, formation energy -0.104 eV/atom

---

### VF5
Space group P2_1 (No. 4), 24 atoms in the conventional cell
Cell: a = 5.162 Å, b = 8.804 Å, c = 6.955 Å, β = 94.13 °
V ×2 at 0.6934 0.6160 0.5477
V ×2 at 0.7681 0.2113 0.0795
F ×2 at 0.7130 0.7882 0.4334
F ×2 at 0.6750 0.4798 0.7246
F ×2 at 0.0812 0.2222 0.2508
F ×2 at 0.4736 0.5384 0.3843
F ×2 at 0.0358 0.0418 0.5394
F ×2 at 0.9407 0.2118 0.8818
F ×2 at 0.5308 0.7041 0.0385
F ×2 at 0.4127 0.7126 0.6758
F ×2 at 0.7946 0.0189 0.1229
F ×2 at 0.7706 0.4048 0.1147
Volume 78.8 Å³ per formula unit, formation energy -2.604 eV/atom